Crystal structures (calculated, machine-learned potential, ±5 kJ/mol per atom)

SrIr2P2
Space group P3_221 (No. 154), 15 atoms in the conventional cell
Cell: a = 6.694 Å, c = 7.065 Å
Sr ×3 at 0.0000 0.6003 0.8333; neighbours 6 P at 3.05–3.15 Å, 10 Ir at 3.15–3.87 Å, 4 Sr at 4.25 Å
P ×6 at 0.8811 0.2205 0.5412; neighbours 4 Ir at 2.27–2.40 Å, 3 Sr at 3.05–3.15 Å
Ir ×3 at 0.8705 0.8705 0.5000; neighbours 4 P at 2.33–2.40 Å, 4 Ir at 2.79–3.13 Å, 4 Sr at 3.15–3.54 Å
Ir ×3 at 0.4839 0.4839 0.0000; neighbours 4 P at 2.27–2.31 Å, 2 Ir at 3.13 Å, 6 Sr at 3.35–3.87 Å
Volume 91.4 Å³ per formula unit, formation energy -421 kJ/mol

Tb14Ir33P24
Space group Cm (No. 8), 142 atoms in the conventional cell
Cell: a = 23.504 Å, b = 3.890 Å, c = 26.519 Å, β = 111.67 °
Tb: neighbours 6 to 7 P at 2.87–3.70 Å, 8 to 10 Ir at 2.96–3.51 Å, 4 to 5 Tb at 3.89–4.39 Å
P: neighbours 4 to 7 Ir at 2.26–2.63 Å, 2 to 4 Tb at 2.87–3.70 Å
Ir: neighbours 3 to 4 P at 2.26–2.63 Å, 0 to 5 Ir at 2.70–2.87 Å, 3 to 6 Tb at 2.96–3.51 Å
Volume 1126.6 Å³ per formula unit, formation energy -6823 kJ/mol

IrPTe
Space group Pbca (No. 61), 24 atoms in the conventional cell
Cell: a = 6.023 Å, b = 6.039 Å, c = 12.197 Å
Te ×8 at 0.3806 0.7876 0.4274; neighbours 1 P at 2.52 Å, 3 Ir at 2.62–2.68 Å
P ×8 at 0.6232 0.5447 0.3102; neighbours 3 Ir at 2.37–2.40 Å, 1 Te at 2.52 Å
Ir ×8 at 0.4802 0.6743 0.1408; neighbours 3 P at 2.37–2.40 Å, 3 Te at 2.62–2.68 Å
Volume 55.5 Å³ per formula unit, formation energy -153 kJ/mol

Tm5Ir19P12
Space group P-62m (No. 189), 36 atoms in the conventional cell
Cell: a = 12.556 Å, c = 3.914 Å
Tm ×2 at 0.3333 0.6667 0.0000; neighbours 6 P at 2.93 Å, 12 Ir at 3.07–3.65 Å, 2 Tm at 3.91 Å
Tm ×3 at 0.1824 0.1824 0.5000; neighbours 6 P at 2.92–2.99 Å, 10 Ir at 3.01–3.39 Å, 4 Tm at 3.91–3.97 Å
P ×6 at 0.3130 0.8288 0.5000; neighbours 7 Ir at 2.24–2.82 Å, 2 Tm at 2.93 Å
P ×3 at 0.3553 0.3553 0.0000; neighbours 7 Ir at 2.28–2.59 Å, 2 Tm at 2.92 Å
P ×3 at 0.8220 0.8220 0.0000; neighbours 5 Ir at 2.24–2.38 Å, 4 Tm at 2.99 Å
Ir ×6 at 0.1944 0.8195 0.0000; neighbours 4 P at 2.33–2.43 Å, 5 Ir at 2.77–2.98 Å, 3 Tm at 3.12–3.17 Å
Ir ×6 at 0.1335 0.6404 0.5000; neighbours 4 P at 2.24–2.59 Å, 5 Ir at 2.78–2.90 Å, 3 Tm at 3.07–3.39 Å
Ir ×3 at 0.5367 0.5367 0.0000; neighbours 5 P at 2.28–2.82 Å, 8 Ir at 2.80–2.98 Å, 2 Tm at 3.65 Å
Ir ×3 at 0.7137 0.7137 0.5000; neighbours 4 P at 2.34–2.38 Å, 6 Ir at 2.77–2.96 Å, 2 Tm at 3.15 Å
Ir ×1 at 0.0000 0.0000 0.0000; neighbours 3 P at 2.24 Å, 6 Tm at 3.01 Å
Volume 534.4 Å³ per formula unit, formation energy -2760 kJ/mol


Crystal structures (±0.07 eV per atom)

PaIr3
Space group Pm-3m (No. 221), 4 atoms in the conventional cell
Cell: a = 4.044 Å
Pa ×1 at 0.5000 0.5000 0.5000; neighbours 12 Ir at 2.86 Å, 6 Pa at 4.04 Å
Ir ×3 at 0.5000 0.0000 0.0000; neighbours 4 Pa at 2.86 Å, 8 Ir at 2.86 Å
Volume 66.1 Å³ per formula unit, formation energy -3.34 eV per formula unit
Same arrangement of atoms: ErAl3, LaPt3, NaCu3, Mg3Ce

---

YbPaIr2
Space group Fm-3m (No. 225), 16 atoms in the conventional cell
Cell: a = 6.807 Å
Yb ×4 at 0.5000 0.0000 0.0000; neighbours 8 Ir at 2.95 Å, 6 Pa at 3.40 Å
Pa ×4 at 0.0000 0.0000 0.0000; neighbours 8 Ir at 2.95 Å, 6 Yb at 3.40 Å, 12 Pa at 4.81 Å
Ir ×8 at 0.2500 0.7500 0.2500; neighbours 4 Pa at 2.95 Å, 4 Yb at 2.95 Å, 6 Ir at 3.40 Å
Volume 78.9 Å³ per formula unit, formation energy -2.38 eV per formula unit
Same arrangement of atoms: TbPmRh2, TmPd2Pb, HoPd2In, CaPmRh2

---

Ir3Pb
Space group Pm-3m (No. 221), 4 atoms in the conventional cell
Cell: a = 3.983 Å
Ir ×3 at 0.5000 0.0000 0.0000; neighbours 4 Pb at 2.82 Å, 8 Ir at 2.82 Å
Pb ×1 at 0.5000 0.5000 0.5000; neighbours 12 Ir at 2.82 Å
Volume 63.2 Å³ per formula unit, formation energy 1.56 eV per formula unit
Same arrangement of atoms: Pt3Cd, Y3Cd, Ba3Th, CrFe3

---

Ir3Pb
Space group I4/mmm (No. 139), 8 atoms in the conventional cell
Cell: a = 4.039 Å, c = 7.736 Å
Ir ×4 at 0.0000 0.5000 0.2500; neighbours 8 Ir at 2.80–2.86 Å, 4 Pb at 2.80 Å
Ir ×2 at 0.5000 0.5000 0.0000; neighbours 8 Ir at 2.80 Å, 4 Pb at 2.86 Å
Pb ×2 at 0.0000 0.0000 0.0000; neighbours 12 Ir at 2.80–2.86 Å
Volume 63.1 Å³ per formula unit, formation energy 1.65 eV per formula unit
Same arrangement of atoms: AgTl3, SrGd3, KSr3, NaAl3

---

IrPd
Space group R-3m (No. 166), 6 atoms in the conventional cell
Cell: a = 2.716 Å, c = 13.328 Å
Ir ×3 at 0.0000 0.0000 0.0000; neighbours 6 Ir at 2.72 Å, 6 Pd at 2.72 Å
Pd ×3 at 0.6667 0.3333 0.8333; neighbours 6 Pd at 2.72 Å, 6 Ir at 2.72 Å
Volume 28.4 Å³ per formula unit, formation energy 0.18 eV per formula unit
Same arrangement of atoms: RhNi, PdCu, FeAu, PdAg

---

Pm2IrPd
Space group Fm-3m (No. 225), 16 atoms in the conventional cell
Cell: a = 6.990 Å
Pm ×8 at 0.2500 0.2500 0.7500; neighbours 4 Pd at 3.03 Å, 4 Ir at 3.03 Å, 18 Pm at 3.50–4.94 Å
Ir ×4 at 0.0000 0.5000 0.5000; neighbours 8 Pm at 3.03 Å, 6 Pd at 3.50 Å
Pd ×4 at 0.0000 0.0000 0.5000; neighbours 8 Pm at 3.03 Å, 6 Ir at 3.50 Å
Volume 85.4 Å³ per formula unit, formation energy -3.10 eV per formula unit

---

Sm2IrPd
Space group Fm-3m (No. 225), 16 atoms in the conventional cell
Cell: a = 6.957 Å
Sm ×8 at 0.2500 0.2500 0.7500; neighbours 4 Ir at 3.01 Å, 4 Pd at 3.01 Å, 18 Sm at 3.48–4.92 Å
Ir ×4 at 0.0000 0.5000 0.5000; neighbours 8 Sm at 3.01 Å, 6 Pd at 3.48 Å
Pd ×4 at 0.0000 0.5000 0.0000; neighbours 8 Sm at 3.01 Å, 6 Ir at 3.48 Å
Volume 84.2 Å³ per formula unit, formation energy -3.17 eV per formula unit
Same arrangement of atoms: Dy2RuIr

---

Tb2IrPd
Space group Fm-3m (No. 225), 16 atoms in the conventional cell
Cell: a = 6.880 Å
Tb ×8 at 0.7500 0.7500 0.2500; neighbours 4 Ir at 2.98 Å, 4 Pd at 2.98 Å, 6 Tb at 3.44 Å
Ir ×4 at 0.5000 0.0000 0.0000; neighbours 8 Tb at 2.98 Å, 6 Pd at 3.44 Å
Pd ×4 at 0.5000 0.5000 0.0000; neighbours 8 Tb at 2.98 Å, 6 Ir at 3.44 Å
Volume 81.4 Å³ per formula unit, formation energy -3.44 eV per formula unit
Same arrangement of atoms: LiRhHg2, Pt2CuZn, MgRu2Sb, BeTiRh2